## Relaxed crystal structures (calculated, machine-learned potential, ±1.2 kcal/mol per atom)

### Li7Ti11O24
Space group C2/m (No. 12), 84 atoms in the conventional cell
Cell: a = 10.200 Å, b = 17.740 Å, c = 5.886 Å, β = 125.24 °
Li ×8 at 0.6236 0.1651 0.8694; neighbours 4 O at 1.96–2.00 Å
Li ×2 at 0.5000 0.0000 0.0000; neighbours 6 O at 2.08–2.11 Å
Li ×4 at 0.6218 0.5000 0.8704; neighbours 4 O at 1.96–2.01 Å
Ti ×4 at 0.2500 0.2500 0.5000; neighbours 6 O at 1.99–2.03 Å
Ti ×8 at 0.2392 0.4180 0.4759; neighbours 6 O at 1.85–2.07 Å
Ti ×2 at 0.5000 0.0000 0.5000; neighbours 6 O at 1.95–1.98 Å
Ti ×4 at 0.0000 0.1693 0.5000; neighbours 6 O at 1.96–2.02 Å
Ti ×4 at 0.0000 0.1629 0.0000; neighbours 6 O at 1.93–2.01 Å
O ×8 at 0.5087 0.2591 0.2553; neighbours 3 Ti at 1.96–2.02 Å, 1 Li at 2.00 Å
O ×8 at 0.2609 0.3359 0.2826; neighbours 3 Ti at 1.94–2.03 Å, 1 Li at 1.99 Å
O ×8 at 0.2642 0.3337 0.7373; neighbours 3 Ti at 1.97–2.05 Å, 1 Li at 1.99 Å
O ×4 at 0.7521 0.0000 0.2850; neighbours 2 Ti at 1.89 Å, 2 Li at 1.96–2.11 Å
O ×4 at 0.7366 0.0000 0.7118; neighbours 3 Ti at 1.98–2.02 Å, 1 Li at 2.01 Å
O ×8 at 0.0179 0.4229 0.2827; neighbours 2 Ti at 1.85–1.95 Å, 2 Li at 1.96–2.08 Å
O ×8 at 0.5138 0.4080 0.2622; neighbours 3 Ti at 1.93–2.07 Å, 1 Li at 1.99 Å
Volume 434.9 Å³ per formula unit, formation energy -2965 kcal/mol

### SiO2
Space group Fddd (No. 70), 48 atoms in the conventional cell, origin choice 2
Cell: a = 4.700 Å, b = 9.399 Å, c = 14.668 Å
Si ×16 at 0.1250 0.6250 0.9381; neighbours 4 O at 1.60–1.61 Å
O ×16 at 0.2500 0.0000 0.7500; neighbours 2 Si at 1.60 Å
O ×16 at 0.3750 0.5611 0.8750; neighbours 2 Si at 1.61 Å
Volume 40.5 Å³ per formula unit, formation energy -219 kcal/mol

### Ca4N4Se
Space group P-1 (No. 2), 18 atoms in the conventional cell
Cell: a = 6.263 Å, b = 6.292 Å, c = 8.731 Å, α = 70.21 °, β = 82.34 °, γ = 72.04 °
Ca ×2 at 0.4035 0.1735 0.8393; neighbours 5 N at 2.24–2.77 Å
Ca ×2 at 0.7977 0.2996 0.0003; neighbours 4 N at 2.30–2.62 Å
Ca ×2 at 0.5098 0.2895 0.4214; neighbours 5 N at 2.34–2.78 Å
Ca ×2 at 0.0160 0.7631 0.4228; neighbours 5 N at 2.35–2.76 Å
Se ×2 at 0.1947 0.1997 0.2046; neighbours 3 N at 1.75–1.81 Å
N ×2 at 0.2474 0.0472 0.4102; neighbours 1 Se at 1.75 Å, 4 Ca at 2.34–2.59 Å
N ×2 at 0.1714 0.9855 0.1174; neighbours 1 Se at 1.81 Å, 5 Ca at 2.30–2.76 Å
N ×2 at 0.4507 0.2732 0.1165; neighbours 1 Se at 1.81 Å, 5 Ca at 2.30–2.78 Å
N ×2 at 0.2553 0.4402 0.6073; neighbours 5 Ca at 2.24–2.51 Å
Volume 153.9 Å³ per formula unit, formation energy -124 kcal/mol

### CsTi3P5O19
Space group Cm (No. 8), 56 atoms in the conventional cell
Cell: a = 9.301 Å, b = 14.105 Å, c = 6.306 Å, β = 105.74 °
Cs ×2 at 0.4013 0.5000 0.4757; neighbours 15 O at 3.08–4.05 Å
Ti ×4 at 0.1329 0.3767 0.8191; neighbours 6 O at 1.81–2.03 Å
Ti ×2 at 0.7342 0.5000 0.1562; neighbours 6 O at 1.92 Å
P ×4 at 0.0000 0.8152 0.0003; neighbours 4 O at 1.50–1.60 Å
P ×2 at 0.8294 0.5000 0.6969; neighbours 4 O at 1.53 Å
P ×4 at 0.0364 0.6465 0.2702; neighbours 4 O at 1.51–1.59 Å
O ×4 at 0.9257 0.5894 0.7385; neighbours 1 P at 1.53 Å, 1 Ti at 1.92 Å
O ×4 at 0.1207 0.3557 0.5104; neighbours 1 P at 1.51 Å, 1 Ti at 1.94 Å, 1 Cs at 3.36 Å
O ×4 at 0.1378 0.3880 0.1346; neighbours 1 P at 1.51 Å, 1 Ti at 1.98 Å, 1 Cs at 3.20 Å
O ×4 at 0.0764 0.7596 0.8596; neighbours 1 P at 1.50 Å, 1 Ti at 2.03 Å
O ×4 at 0.8396 0.1631 0.8847; neighbours 1 P at 1.50 Å, 1 Ti at 1.94 Å, 1 Cs at 3.62 Å
O ×2 at 0.7253 0.5000 0.8476; neighbours 1 P at 1.53 Å, 1 Ti at 1.93 Å, 1 Cs at 3.28 Å
O ×4 at 0.8884 0.4046 0.2194; neighbours 1 P at 1.51 Å, 1 Ti at 1.93 Å
O ×2 at 0.7294 0.5000 0.4602; neighbours 1 P at 1.53 Å, 1 Ti at 1.93 Å, 1 Cs at 3.08 Å
O ×2 at 0.1863 0.5000 0.8155; neighbours 2 Ti at 1.81 Å, 1 Cs at 3.30 Å
O ×4 at 0.9983 0.2453 0.2138; neighbours 2 P at 1.59 Å, 1 Cs at 4.04 Å
O ×4 at 0.0806 0.0949 0.0967; neighbours 1 P at 1.51 Å, 1 Ti at 1.92 Å, 2 Cs at 3.53–4.05 Å
Volume 398.2 Å³ per formula unit, formation energy -1813 kcal/mol

### MgHo2Cr2O8
Space group C2 (No. 5), 26 atoms in the conventional cell
Cell: a = 6.297 Å, b = 10.117 Å, c = 6.113 Å, β = 120.99 °
Ho ×2 at 0.5000 0.6268 0.0000; neighbours 8 O at 2.31–2.46 Å
Ho ×2 at 0.5000 0.3469 0.5000; neighbours 8 O at 2.22–2.49 Å
Mg ×2 at 0.5000 0.6343 0.5000; neighbours 6 O at 1.95–2.58 Å
Cr ×2 at 0.5000 0.9000 0.5000; neighbours 4 O at 1.73–1.84 Å
Cr ×2 at 0.5000 0.1208 0.0000; neighbours 4 O at 1.75–1.78 Å
O ×4 at 0.5990 0.2120 0.8250; neighbours 1 Cr at 1.75 Å, 2 Ho at 2.22–2.34 Å
O ×4 at 0.5870 0.7760 0.3401; neighbours 1 Cr at 1.84 Å, 1 Mg at 1.96 Å, 2 Ho at 2.37–2.39 Å
O ×4 at 0.7801 0.9835 0.6622; neighbours 1 Cr at 1.73 Å, 2 Ho at 2.31–2.49 Å, 1 Mg at 2.58 Å
O ×4 at 0.7787 0.0315 0.1971; neighbours 1 Cr at 1.78 Å, 1 Mg at 1.95 Å, 2 Ho at 2.46–2.49 Å
Volume 166.9 Å³ per formula unit, formation energy -844 kcal/mol

### NdTlTe2
Space group R-3m (No. 166), 12 atoms in the conventional cell
Cell: a = 4.480 Å, c = 24.118 Å
Nd ×3 at 0.0000 0.0000 0.0000; neighbours 6 Te at 3.14 Å, 6 Nd at 4.48 Å
Tl ×3 at 0.3333 0.6667 0.1667; neighbours 6 Te at 3.42 Å
Te ×6 at 0.6667 0.3333 0.0740; neighbours 3 Nd at 3.14 Å, 3 Tl at 3.42 Å
Volume 139.7 Å³ per formula unit, formation energy -110 kcal/mol

### CsIrN2
Space group Pbca (No. 61), 64 atoms in the conventional cell
Cell: a = 5.985 Å, b = 11.947 Å, c = 16.868 Å
Cs ×8 at 0.2480 0.5053 0.4375; neighbours 12 N at 3.08–4.10 Å
Cs ×8 at 0.3366 0.7533 0.3128; neighbours 10 N at 3.13–3.93 Å
Ir ×8 at 0.7516 0.5008 0.3115; neighbours 4 N at 1.88–1.91 Å
Ir ×8 at 0.8218 0.7537 0.4360; neighbours 4 N at 1.86–1.92 Å
N ×8 at 0.1041 0.7666 0.4817; neighbours 2 Ir at 1.86–1.92 Å, 6 Cs at 3.08–4.10 Å
N ×8 at 0.7141 0.8933 0.3938; neighbours 2 Ir at 1.90–1.92 Å, 5 Cs at 3.10–3.93 Å
N ×8 at 0.8066 0.6416 0.3580; neighbours 2 Ir at 1.88 Å, 6 Cs at 3.18–3.95 Å
N ×8 at 0.5427 0.9764 0.2280; neighbours 2 Ir at 1.89 Å, 5 Cs at 3.08–3.95 Å
Volume 75.4 Å³ per formula unit, formation energy 50 kcal/mol

### Ca3Sn2Si3O12
Space group I4_1/a (No. 88), 160 atoms in the conventional cell, origin choice 2
Cell: a = 12.485 Å, c = 12.330 Å
Ca ×16 at 0.2459 0.6253 0.4933; neighbours 8 O at 2.32–2.75 Å
Ca ×8 at 0.0000 0.2500 0.8723; neighbours 8 O at 2.37–2.66 Å
Si ×4 at 0.0000 0.7500 0.8750; neighbours 4 O at 1.65 Å
Si ×16 at 0.2360 0.6235 0.9933; neighbours 4 O at 1.62–1.69 Å
Si ×4 at 0.5000 0.7500 0.1250; neighbours 4 O at 1.64 Å
Sn ×8 at 0.7500 0.7500 0.7500; neighbours 6 O at 2.02–2.07 Å
Sn ×8 at 0.0000 0.5000 0.5000; neighbours 6 O at 2.40–2.43 Å
O ×16 at 0.9295 0.8228 0.4597; neighbours 1 Si at 1.64 Å, 2 Ca at 2.32–2.37 Å, 1 Sn at 2.43 Å
O ×16 at 0.9619 0.5702 0.6790; neighbours 1 Si at 1.62 Å, 2 Ca at 2.37–2.40 Å, 1 Sn at 2.42 Å
O ×16 at 0.1801 0.4558 0.5525; neighbours 1 Si at 1.62 Å, 2 Ca at 2.38–2.50 Å, 1 Sn at 2.40 Å
O ×16 at 0.9053 0.7910 0.7910; neighbours 1 Si at 1.65 Å, 1 Sn at 2.07 Å, 2 Ca at 2.45–2.75 Å
O ×16 at 0.0486 0.0436 0.8500; neighbours 1 Si at 1.67 Å, 1 Sn at 2.02 Å, 2 Ca at 2.58–2.66 Å
O ×16 at 0.1489 0.5341 0.9403; neighbours 1 Si at 1.69 Å, 1 Sn at 2.04 Å, 2 Ca at 2.47–2.49 Å
Volume 240.2 Å³ per formula unit, formation energy -1341 kcal/mol
Same arrangement of atoms: Cd3Mn2Ge3O12, Ca3Mn2Ge3O12, Ca3Ni2Si3O12, Ca3Mn2Si3O12